Relaxed crystal structures (computed, from a machine-learned potential, ±0.03 eV/atom)

SiO2
Space group Ccce (No. 68), 96 atoms in the conventional cell, origin choice 2
Cell: a = 10.218 Å, b = 12.572 Å, c = 13.948 Å
Si ×8 at 0.5000 0.4124 0.2500; neighbours 4 O at 1.61–1.63 Å
Si ×8 at 0.5000 0.2500 0.3880; neighbours 4 O at 1.62 Å
Si ×16 at 0.3874 0.5486 0.5656; neighbours 4 O at 1.59–1.64 Å
O ×16 at 0.4185 0.6661 0.8216; neighbours 2 Si at 1.63 Å
O ×8 at 0.2500 0.0000 0.4680; neighbours 2 Si at 1.60 Å
O ×8 at 0.5000 0.5000 0.5000; neighbours 2 Si at 1.59 Å
O ×16 at 0.3966 0.3225 0.0529; neighbours 2 Si at 1.62 Å
O ×16 at 0.4091 0.5187 0.6786; neighbours 2 Si at 1.61–1.64 Å
Volume 56.0 Å³ per formula unit, formation energy −3.055 eV/atom

SiO2
Space group Imma (No. 74), 144 atoms in the conventional cell
Cell: a = 10.199 Å, b = 12.542 Å, c = 21.640 Å
Si ×16 at 0.7215 0.3714 0.6111; neighbours 4 O at 1.61 Å
Si ×8 at 0.0000 0.0581 0.6569; neighbours 4 O at 1.60 Å
Si ×8 at 0.0000 0.3752 0.7932; neighbours 4 O at 1.60 Å
Si ×8 at 0.5000 0.8748 0.9328; neighbours 4 O at 1.59–1.61 Å
Si ×8 at 0.7189 0.5000 0.0000; neighbours 4 O at 1.61 Å
O ×16 at 0.6916 0.4488 0.5534; neighbours 2 Si at 1.61 Å
O ×16 at 0.8728 0.3806 0.6311; neighbours 2 Si at 1.61 Å
O ×16 at 0.6294 0.4048 0.6681; neighbours 2 Si at 1.61 Å
O ×8 at 0.6909 0.2500 0.5918; neighbours 2 Si at 1.61 Å
O ×8 at 0.0000 0.9370 0.6323; neighbours 2 Si at 1.61 Å
O ×8 at 0.0000 0.0563 0.7308; neighbours 2 Si at 1.60 Å
O ×4 at 0.0000 0.2500 0.7762; neighbours 2 Si at 1.61 Å
O ×16 at 0.6283 0.9063 0.9721; neighbours 2 Si at 1.61 Å
O ×4 at 0.5000 0.7500 0.9193; neighbours 2 Si at 1.59 Å
Volume 57.7 Å³ per formula unit, formation energy −3.150 eV/atom